# Reactions of solids, 0 K (computed)

2 ZnO + ZrBr4 -> 2 ZnBr2 + ZrO2   -3.51 ± 0.15 eV
3 SrTe + 2 YI3 -> 3 SrI2 + Y2Te3   -0.85 ± 0.4 eV
CaS + ZnI2 -> CaI2 + ZnS   -0.49 ± 0.11 eV
K2S + SrSe -> K2Se + SrS   -0.29 ± 0.15 eV
3 SrSe + Sc2Te3 -> 3 SrTe + Sc2Se3   -0.54 ± 0.3 eV
3 BeCl2 + Sc2S3 -> 3 BeS + 2 ScCl3   -1.08 ± 0.3 eV
3 SrSe + 2 GaF3 -> 3 SrF2 + Ga2Se3   -4.20 ± 0.4 eV
3 BeS + 2 LuN -> Be3N2 + Lu2S3   -1.89 ± 0.3 eV

* * *

# Mixtures of solids and their lowest-energy products at 0 K

ZnO + Pb: no products of lower energy found

AsBr3 + AgBr: no products of lower energy found

Er2O3 + Na2O = 2 NaErO2
Formation energies (kJ/mol): Er2O3 -1899.4; Na2O -414.0; NaErO2 -1211.9.
ΔE = 2×(-1211.9) − 1×(-1899.4) − 1×(-414.0) ≈ -110 ± 13 kJ/mol

* * *

ZnO + Pr2O3: no products of lower energy found
HoBr3 + EuBr3: no products of lower energy found
HfF4 + Co: no products of lower energy found
Ir2S3 + 3 Eu -> 2 Ir + 3 EuS   -291 ± 6 kcal/mol
2 TlF + Be -> 2 Tl + BeF2   -92 ± 2 kcal/mol
SrBr2 + Ac: no products of lower energy found
Nd2Te3 + Dy2Te3: no products of lower energy found
TaF5 + 5 Li -> Ta + 5 LiF   -281 ± 5 kcal/mol
RhBr3 + Gd -> Rh + GdBr3   -146 ± 2 kcal/mol
TlF + NiF2 -> TlNiF3   -3 ± 0.8 kcal/mol